Relaxed crystal structures (computed, ±0.05 eV per atom)

Mo3WTe4Se2S2
Space group P3m1 (No. 156), 12 atoms in the conventional cell
Cell: a = 3.355 Å, c = 36.104 Å
Te ×1 at 0.3333 0.6667 0.7123; neighbours 3 W at 2.69 Å
Te ×1 at 0.6667 0.3333 0.4107; neighbours 3 Mo at 2.69 Å
Te ×1 at 0.6667 0.3333 0.5140; neighbours 3 Mo at 2.69 Å
Te ×1 at 0.3333 0.6667 0.6087; neighbours 3 W at 2.69 Å
Mo ×1 at 0.3333 0.6667 0.1047; neighbours 6 S at 2.45 Å
Mo ×1 at 0.3333 0.6667 0.4623; neighbours 6 Te at 2.69 Å, 6 Mo at 3.36 Å
Mo ×1 at 0.6667 0.3333 0.2754; neighbours 6 Se at 2.54 Å
W ×1 at 0.6667 0.3333 0.6606; neighbours 6 Te at 2.69 Å, 6 W at 3.36 Å
Se ×1 at 0.3333 0.6667 0.3208; neighbours 3 Mo at 2.54 Å
Se ×1 at 0.3333 0.6667 0.2300; neighbours 3 Mo at 2.54 Å
S ×1 at 0.6667 0.3333 0.0631; neighbours 3 Mo at 2.45 Å
S ×1 at 0.6667 0.3333 0.1463; neighbours 3 Mo at 2.45 Å
Volume 352.0 Å³ per formula unit, formation energy -5.61 eV per formula unit

CsBi2
Space group Fd-3m (No. 227), 24 atoms in the conventional cell, origin choice 2
Cell: a = 9.629 Å
Cs ×8 at 0.3750 0.3750 0.3750; neighbours 12 Bi at 3.99 Å, 4 Cs at 4.17 Å
Bi ×16 at 0.5000 0.2500 0.7500; neighbours 6 Bi at 3.40 Å, 6 Cs at 3.99 Å
Volume 111.6 Å³ per formula unit, formation energy -1.28 eV per formula unit
Same arrangement of atoms: HfNi2, PrRh2, ThOs2, PuZn2

Na3VH11IO13
Space group P-1 (No. 2), 58 atoms in the conventional cell
Cell: a = 6.076 Å, b = 8.801 Å, c = 11.366 Å, α = 70.31 °, β = 84.33 °, γ = 82.06 °
Na ×2 at 0.3166 0.9204 0.8454; neighbours 6 O at 2.29–2.61 Å
Na ×2 at 0.4014 0.5256 0.1482; neighbours 6 O at 2.34–2.45 Å
Na ×2 at 0.4152 0.7711 0.5800; neighbours 7 O at 2.37–3.01 Å
V ×2 at 0.9499 0.8184 0.4662; neighbours 6 O at 1.62–2.51 Å
H ×2 at 0.3059 0.8613 0.2966; neighbours 1 O at 0.99 Å
H ×2 at 0.5614 0.8172 0.0648; neighbours 1 O at 0.98 Å
H ×2 at 0.8922 0.8444 0.0061; neighbours 1 O at 0.97 Å
H ×2 at 0.9024 0.7550 0.1484; neighbours 1 O at 0.98 Å
H ×2 at 0.1865 0.4021 0.0134; neighbours 1 O at 0.97 Å
H ×2 at 0.0105 0.4739 0.2913; neighbours 1 O at 0.98 Å
H ×2 at 0.0820 0.6182 0.3240; neighbours 1 O at 0.97 Å
H ×2 at 0.3230 0.8693 0.0991; neighbours 1 O at 0.97 Å
H ×2 at 0.1505 0.5829 0.9247; neighbours 1 O at 0.97 Å
H ×2 at 0.3326 0.4287 0.6489; neighbours 1 O at 0.97 Å
H ×2 at 0.4199 0.5708 0.3868; neighbours 1 O at 0.97 Å
I ×2 at 0.8501 0.8669 0.7206; neighbours 6 O at 1.81–1.95 Å
O ×2 at 0.0277 0.7279 0.6449; neighbours 1 I at 1.89 Å, 1 V at 1.99 Å, 1 Na at 2.44 Å
O ×2 at 0.6684 0.0370 0.7714; neighbours 1 H at 0.99 Å, 1 I at 1.95 Å, 1 Na at 2.45 Å
O ×2 at 0.9642 0.7694 0.8740; neighbours 1 I at 1.82 Å, 1 Na at 2.61 Å
O ×2 at 0.7819 0.9806 0.5525; neighbours 1 I at 1.89 Å, 2 V at 2.09–2.51 Å, 2 Na at 2.43–3.01 Å
O ×2 at 0.0867 0.0019 0.6827; neighbours 1 V at 1.89 Å, 1 I at 1.92 Å, 1 Na at 2.29 Å
O ×2 at 0.6081 0.7570 0.7551; neighbours 1 I at 1.81 Å, 3 Na at 2.36–2.49 Å
O ×2 at 0.7445 0.7228 0.4595; neighbours 1 V at 1.62 Å, 1 Na at 2.38 Å
O ×2 at 0.1804 0.7154 0.4238; neighbours 1 V at 1.68 Å, 1 Na at 2.59 Å
O ×2 at 0.4085 0.8065 0.0515; neighbours 2 H at 0.97 Å, 2 Na at 2.31–2.35 Å
O ×2 at 0.8332 0.8526 0.0870; neighbours 2 H at 0.97 Å, 1 Na at 2.41 Å
O ×2 at 0.2625 0.4965 0.9669; neighbours 2 H at 0.97 Å, 2 Na at 2.34–2.40 Å
O ×2 at 0.4611 0.4760 0.6584; neighbours 2 H at 0.97 Å, 2 Na at 2.42 Å
O ×2 at 0.0468 0.5860 0.2546; neighbours 2 H at 0.97 Å, 1 Na at 2.45 Å
Volume 282.9 Å³ per formula unit, formation energy -39.20 eV per formula unit

Mg3Ho2Ge4
Space group Pnma (No. 62), 36 atoms in the conventional cell
Cell: a = 6.916 Å, b = 14.090 Å, c = 7.505 Å
Ho ×8 at 0.5007 0.4038 0.6826; neighbours 7 Ge at 2.91–3.15 Å, 7 Mg at 3.41–4.02 Å, 4 Ho at 3.60–4.33 Å
Mg ×4 at 0.6618 0.7500 0.9999; neighbours 6 Ge at 2.71–3.04 Å, 4 Mg at 3.20–3.26 Å, 4 Ho at 3.41–3.47 Å
Mg ×8 at 0.8300 0.8785 0.6728; neighbours 6 Ge at 2.72–2.95 Å, 2 Mg at 3.20–3.26 Å, 5 Ho at 3.46–4.02 Å
Ge ×4 at 0.7904 0.7500 0.3647; neighbours 1 Ge at 2.56 Å, 4 Mg at 2.76–2.95 Å, 4 Ho at 2.94–2.98 Å
Ge ×4 at 0.5345 0.7500 0.6121; neighbours 1 Ge at 2.56 Å, 6 Mg at 2.71–3.04 Å, 2 Ho at 3.11 Å
Ge ×8 at 0.6719 0.9629 0.9659; neighbours 1 Ge at 2.65 Å, 4 Mg at 2.72–3.01 Å, 4 Ho at 2.91–3.15 Å
Volume 182.8 Å³ per formula unit, formation energy -5.37 eV per formula unit